## Crystal structures (calculated, ±0.05 eV per atom)

### TbCr6Ge6
Space group P6/mmm (No. 191), 13 atoms in the conventional cell
Cell: a = 5.128 Å, c = 8.270 Å
Tb ×1 at 0.0000 0.0000 0.0000; neighbours 8 Ge at 2.88–2.96 Å, 12 Cr at 3.30 Å
Cr ×6 at 0.5000 0.5000 0.7494; neighbours 6 Ge at 2.54–2.69 Å, 4 Cr at 2.56 Å, 2 Tb at 3.30 Å
Ge ×2 at 0.6667 0.3333 0.0000; neighbours 6 Cr at 2.55 Å, 3 Tb at 2.96 Å
Ge ×2 at 0.6667 0.3333 0.5000; neighbours 6 Cr at 2.54 Å
Ge ×2 at 0.0000 0.0000 0.6522; neighbours 1 Ge at 2.52 Å, 6 Cr at 2.69 Å, 1 Tb at 2.88 Å
Volume 188.4 Å³ per formula unit, formation energy -3.00 eV per formula unit

---

### CrTc2Ge
Space group Fm-3m (No. 225), 16 atoms in the conventional cell
Cell: a = 5.998 Å
Cr ×4 at 0.5000 0.5000 0.0000; neighbours 8 Tc at 2.60 Å, 6 Ge at 3.00 Å
Tc ×8 at 0.7500 0.7500 0.7500; neighbours 4 Cr at 2.60 Å, 4 Ge at 2.60 Å, 6 Tc at 3.00 Å
Ge ×4 at 0.5000 0.0000 0.0000; neighbours 8 Tc at 2.60 Å, 6 Cr at 3.00 Å
Volume 53.9 Å³ per formula unit, formation energy -0.44 eV per formula unit

---

### CrGeTe3
Space group R-3 (No. 148), 30 atoms in the conventional cell
Cell: a = 6.824 Å, c = 20.427 Å
Cr ×6 at 0.0000 0.0000 0.3344; neighbours 6 Te at 2.76 Å
Ge ×6 at 0.6667 0.3333 0.3915; neighbours 1 Ge at 2.38 Å, 3 Te at 2.58 Å
Te ×18 at 0.3367 0.0378 0.5823; neighbours 1 Ge at 2.58 Å, 2 Cr at 2.76 Å
Volume 137.3 Å³ per formula unit, formation energy -1.27 eV per formula unit

---

## Crystal structures (±6 kJ/mol per atom)

### ThCr2Ge2
Space group I4/mmm (No. 139), 10 atoms in the conventional cell
Cell: a = 4.066 Å, c = 10.932 Å
Th ×2 at 0.0000 0.0000 0.0000
Cr ×4 at 0.0000 0.5000 0.2500
Ge ×4 at 0.5000 0.5000 0.1179
Volume 90.4 Å³ per formula unit, formation energy -207 kJ/mol

### YCr6Ge6
Space group P6/mmm (No. 191), 13 atoms in the conventional cell
Cell: a = 5.127 Å, c = 8.263 Å
Y ×1 at 0.0000 0.0000 0.0000
Cr ×6 at 0.5000 0.5000 0.7496
Ge ×2 at 0.6667 0.3333 0.0000
Ge ×2 at 0.6667 0.3333 0.5000
Ge ×2 at 0.0000 0.0000 0.6524
Volume 188.1 Å³ per formula unit, formation energy -296 kJ/mol

### ZrCrGe2
Space group Pbam (No. 55), 48 atoms in the conventional cell
Cell: a = 9.308 Å, b = 10.057 Å, c = 8.125 Å
Zr ×8 at 0.3289 0.5474 0.7464
Zr ×4 at 0.3334 0.8194 0.5000
Cr ×8 at 0.0801 0.7458 0.7493
Cr ×4 at 0.5000 0.0000 0.7461
Ge ×8 at 0.3290 0.8183 0.8446
Ge ×4 at 0.0402 0.8800 0.5000
Ge ×4 at 0.0390 0.8770 0.0000
Ge ×4 at 0.1315 0.5997 0.5000
Ge ×4 at 0.1254 0.5952 0.0000
Volume 63.4 Å³ per formula unit, formation energy -210 kJ/mol

### CrH
Space group P6_3/mmc (No. 194), 4 atoms in the conventional cell
Cell: a = 2.694 Å, c = 4.384 Å
Cr ×2 at 0.3333 0.6667 0.7500
H ×2 at 0.0000 0.0000 0.5000
Volume 13.8 Å³ per formula unit, formation energy -2 kJ/mol

### CrH
Space group P6_3mc (No. 186), 4 atoms in the conventional cell
Cell: a = 2.784 Å, c = 4.597 Å
Cr ×2 at 0.6667 0.3333 0.4972
H ×2 at 0.6667 0.3333 0.1276
Volume 15.4 Å³ per formula unit, formation energy 31 kJ/mol

### CrH
Space group Fm-3m (No. 225), 8 atoms in the conventional cell
Cell: a = 3.815 Å
Cr ×4 at 0.0000 0.0000 0.5000
H ×4 at 0.0000 0.5000 0.5000
Volume 13.9 Å³ per formula unit, formation energy 5 kJ/mol